# Relaxed crystal structure (calculated, machine-learned potential, ±3 kJ/mol per atom)

### CsErNb6Br18
Space group P-31c (No. 163), 52 atoms in the conventional cell
Cell: a = 9.632 Å, c = 18.042 Å
Cs ×2 at 0.6667 0.3333 0.7500; neighbours 12 Br at 3.90–4.00 Å
Er ×2 at 0.3333 0.6667 0.7500; neighbours 6 Br at 2.79 Å
Nb ×12 at 0.0375 0.1919 0.9337; neighbours 5 Br at 2.57–2.88 Å
Br ×12 at 0.1455 0.7213 0.0010; neighbours 2 Nb at 2.58 Å
Br ×12 at 0.0445 0.2348 0.1621; neighbours 2 Nb at 2.57 Å, 1 Cs at 4.00 Å
Br ×12 at 0.6299 0.5496 0.3386; neighbours 1 Er at 2.79 Å, 1 Nb at 2.88 Å, 1 Cs at 3.90 Å
Volume 724.9 Å³ per formula unit, formation energy -3297 kJ/mol
Same arrangement of atoms: CsPbTa6Cl18